# Polymorphs of KClO4 (computed, from a machine-learned potential, ±4 kJ/mol)

1) F-43m, 100.2 Å³ per formula unit, relative energy 34.9 kJ/mol; a = 7.373 Å
   K (0.250, 0.250, 0.750): 12 O at 3.09 Å, 6 Cl at 3.69 Å
   Cl (0.250, 0.750, 0.750): 4 O at 1.44 Å, 6 K at 3.69 Å
   O (0.637, 0.363, 0.637): 1 Cl at 1.44 Å, 3 K at 3.09 Å

2) Pnma, 86.6 Å³ per formula unit, relative energy 0.0 kJ/mol; a = 8.691 Å, b = 5.575 Å, c = 7.153 Å
   K (0.680, 0.750, 0.160): 12 O at 2.79–3.43 Å, 6 Cl at 3.51–3.89 Å
   Cl (0.570, 0.750, 0.688): 4 O at 1.43 Å, 6 K at 3.51–3.89 Å
   O (0.426, 0.750, 0.591): 1 Cl at 1.43 Å, 3 K at 2.79–3.43 Å
   O (0.419, 0.040, 0.195): 1 Cl at 1.45 Å, 3 K at 2.80–2.92 Å
   O (0.196, 0.750, 0.943): 1 Cl at 1.44 Å, 3 K at 2.84–3.08 Å

* * *

# Volume per formula unit in Å³ of K2AXCl6, Fm-3m (±2%)

| A \ X | La | Ce | Nd | Sm | Tb | Er | Tm |
| --- | --- | --- | --- | --- | --- | --- | --- |
| Li | 285.1 | 280.5 | 275.2 | 271.1 | 265.8 | 260.6 | 258.9 |
| Na | 313.9 | 308.6 | 303.2 | 298.4 | 291.5 |  | 284.4 |
| Rb |  |  |  |  |  | 352.3 | 349.6 |

* * *

# Lowest-energy products of mixtures of solids, 0 K

KCl + Pd: no products of lower energy found
NaCl + Pa: no products of lower energy found
AsBr3 + Pm = As + PmBr3   -610 ± 10 kJ/mol
Tl2S + CaS: no products of lower energy found
4 RuF3 + 3 Ti = 4 Ru + 3 TiF4   -2472 ± 40 kJ/mol
LuBr3 + Cu: no products of lower energy found
WO3 + 6 Li = W + 3 Li2O   -952 ± 19 kJ/mol
Hg2F2 + TlF: no products of lower energy found

* * *

# Reaction energies between solids at 0 K

2 KCl + OsCl4 = K2OsCl6
Formation energies (kJ/mol): KCl -436.9; OsCl4 -240.6; K2OsCl6 -1202.0.
ΔE = 1×(-1202.0) − 2×(-436.9) − 1×(-240.6) ≈ -88 ± 6 kJ/mol

As2O5 + 3 CdO = Cd3As2O8
Formation energies (kJ/mol): As2O5 -912.6; CdO -256.8; Cd3As2O8 -1936.8.
ΔE = 1×(-1936.8) − 1×(-912.6) − 3×(-256.8) ≈ -254 ± 20 kJ/mol

* * *

# K2JCl6, J = Mn, Tc and Re, space group Fm-3m (No. 225) (±0.03 eV/atom)

| compound | a (Å) | volume per formula unit (Å³) | formation energy from the elements (eV/atom) |
| --- | --- | --- | --- |
| K2MnCl6 | 9.545 | 217.4 | -1.651 |
| K2TcCl6 | 9.684 | 227.0 | -1.564 |
| K2ReCl6 | 9.705 | 228.5 | -1.522 |

* * *

# Reaction energies between solids at 0 K

2 KCl + CaBr2 → 2 KBr + CaCl2   -0.30 ± 0.05 eV
GaI3 + YCl3 → GaCl3 + YI3   0.92 ± 0.06 eV
3 CdCl2 + La2S3 → 3 CdS + 2 LaCl3   -2.39 ± 0.3 eV
Sc2Te3 + Gd2S3 → Sc2S3 + Gd2Te3   -0.14 ± 0.3 eV